## Crystal structures (computed, machine-learned potential, ±0.7 kcal/mol per atom)

### CuTe2Br
Space group P2_1/c (No. 14), 16 atoms in the conventional cell
Cell: a = 8.278 Å, b = 5.009 Å, c = 12.186 Å, β = 116.67 °
Cu ×4 at 0.8212 0.1439 0.2489
Te ×4 at 0.7268 0.0021 0.8611
Te ×4 at 0.5798 0.7865 0.1421
Br ×4 at 0.9068 0.1038 0.6110
Volume 112.9 Å³ per formula unit, formation energy -27 kcal/mol

### CuTeBr
Space group Fddd (No. 70), 96 atoms in the conventional cell, origin choice 2
Cell: a = 5.110 Å, b = 22.273 Å, c = 22.570 Å
Cu ×8 at 0.6250 0.6250 0.1250
Cu ×8 at 0.6250 0.6250 0.6250
Cu ×16 at 0.6250 0.6250 0.9895
Te ×32 at 0.2338 0.8217 0.0695
Br ×32 at 0.8788 0.6929 0.6915
Volume 80.3 Å³ per formula unit, formation energy -25 kcal/mol

### CuV2Br
Space group Fm-3m (No. 225), 16 atoms in the conventional cell
Cell: a = 6.125 Å
V ×8 at 0.2500 0.2500 0.2500
Cu ×4 at 0.0000 0.0000 0.0000
Br ×4 at 0.5000 0.0000 0.0000
Volume 57.4 Å³ per formula unit, formation energy 52 kcal/mol

### DyBr3
Space group P6_3/mmc (No. 194), 8 atoms in the conventional cell
Cell: a = 9.611 Å, c = 3.744 Å
Dy ×2 at 0.3333 0.6667 0.7500
Br ×6 at 0.2076 0.4153 0.2500
Volume 149.8 Å³ per formula unit, formation energy -188 kcal/mol

### DyMoBrO4
Space group P-1 (No. 2), 28 atoms in the conventional cell
Cell: a = 6.839 Å, b = 7.188 Å, c = 10.822 Å, α = 104.82 °, β = 107.13 °, γ = 93.41 °
Dy ×2 at 0.6470 0.1223 0.7308
Dy ×2 at 0.3866 0.6558 0.7687
Mo ×2 at 0.7312 0.8120 0.1331
Mo ×2 at 0.7747 0.5969 0.6274
Br ×2 at 0.2585 0.9887 0.5194
Br ×2 at 0.1872 0.7104 0.9785
O ×2 at 0.6701 0.7256 0.9584
O ×2 at 0.9982 0.8696 0.2073
O ×2 at 0.6206 0.6477 0.2019
O ×2 at 0.4006 0.9850 0.8233
O ×2 at 0.0407 0.6586 0.6689
O ×2 at 0.7231 0.4162 0.7009
O ×2 at 0.6700 0.5117 0.4507
O ×2 at 0.6547 0.7950 0.7017
Volume 121.5 Å³ per formula unit, formation energy -414 kcal/mol

### Dy2Br2O
Space group P-3m1 (No. 164), 5 atoms in the conventional cell
Cell: a = 3.638 Å, c = 9.516 Å
Dy ×2 at 0.6667 0.3333 0.1300
Br ×2 at 0.6667 0.3333 0.6685
O ×1 at 0.0000 0.0000 0.0000
Volume 109.0 Å³ per formula unit, formation energy -267 kcal/mol